## Crystal structures of Si3As (computed, ±7 meV/atom)

A) Pmmn, 70.5 Å³ per formula unit, energy above the lowest 0 meV/atom
   Si: 1 As at 2.44 Å, 4 Si at 2.48–2.55 Å
   Si: 5 Si at 2.38–2.55 Å
   Si: 1 Si at 2.38 Å, 4 As at 2.49–2.56 Å
   As: 5 Si at 2.44–2.56 Å

B) Fm-3m, 62.6 Å³ per formula unit, energy above the lowest 347 meV/atom
   Si: 4 As at 2.73 Å
   As: 8 Si at 2.73 Å

---

## Relaxed crystal structure (±0.05 eV per atom)

MgSiAs2
Space group I-42d (No. 122), 16 atoms in the conventional cell
Cell: a = 5.885 Å, c = 10.653 Å
Mg ×4 at 0.0000 0.5000 0.7500
Si ×4 at 0.0000 0.5000 0.2500
As ×8 at 0.2859 0.7500 0.6250
Volume 92.2 Å³ per formula unit, formation energy -1.61 eV per formula unit